# Relaxed crystal structures (calculated, machine-learned potential, ±0.03 eV/atom)

Y2S3O20
Space group P-1 (No. 2), 50 atoms in the conventional cell
Cell: a = 6.550 Å, b = 9.787 Å, c = 13.143 Å, α = 106.29 °, β = 90.12 °, γ = 108.38 °
Y ×2 at 0.1853 0.3236 0.8393; neighbours 8 O at 2.22–3.19 Å
Y ×2 at 0.8432 0.6729 0.6592; neighbours 8 O at 2.22–3.20 Å
S ×2 at 0.2603 0.4987 0.6254; neighbours 4 O at 1.46 Å
S ×2 at 0.7585 0.4984 0.8743; neighbours 4 O at 1.46 Å
S ×2 at 0.0240 0.9980 0.7490; neighbours 4 O at 1.48 Å
O ×2 at 0.7293 0.2581 0.6186; neighbours 1 O at 1.21 Å
O ×2 at 0.4419 0.7493 0.8688; neighbours 1 O at 1.21 Å
O ×2 at 0.6993 0.3516 0.5828; neighbours 1 O at 1.21 Å, 1 Y at 2.85 Å
O ×2 at 0.3775 0.6546 0.9139; neighbours 1 O at 1.21 Å, 1 Y at 2.95 Å
O ×2 at 0.4831 0.5923 0.6230; neighbours 1 S at 1.46 Å, 1 Y at 2.24 Å
O ×2 at 0.9213 0.4229 0.8574; neighbours 1 S at 1.46 Å, 1 Y at 2.22 Å
O ×2 at 0.1715 0.3967 0.5185; neighbours 1 S at 1.47 Å, 1 Y at 2.24 Å
O ×2 at 0.7931 0.6004 0.9829; neighbours 1 S at 1.46 Å, 1 Y at 2.23 Å
O ×2 at 0.1026 0.9002 0.6624; neighbours 1 S at 1.48 Å, 1 Y at 2.32 Å
O ×2 at 0.1904 0.0877 0.8396; neighbours 1 S at 1.48 Å, 1 Y at 2.32 Å
O ×2 at 0.2561 0.4094 0.6984; neighbours 1 S at 1.46 Å, 1 Y at 2.23 Å
O ×2 at 0.7743 0.5859 0.7991; neighbours 1 S at 1.46 Å, 1 Y at 2.22 Å
O ×2 at 0.5437 0.3841 0.8573; neighbours 1 S at 1.47 Å, 1 Y at 2.23 Å
O ×2 at 0.1285 0.5961 0.6615; neighbours 1 S at 1.47 Å, 1 Y at 2.23 Å
O ×2 at 0.6542 0.8710 0.5540; neighbours 1 O at 1.21 Å, 1 Y at 3.20 Å
O ×2 at 0.7810 0.1445 0.9390; neighbours 1 O at 1.21 Å, 1 Y at 3.19 Å
O ×2 at 0.7944 0.0768 0.0012; neighbours 1 O at 1.21 Å
O ×2 at 0.7328 0.9296 0.4876; neighbours 1 O at 1.21 Å
O ×2 at 0.9632 0.1126 0.7146; neighbours 1 S at 1.48 Å, 1 Y at 2.29 Å
O ×2 at 0.8362 0.8916 0.7796; neighbours 1 S at 1.48 Å, 1 Y at 2.29 Å
Volume 381.8 Å³ per formula unit, formation energy -1.623 eV/atom

Yb2SO2
Space group Pm (No. 6), 5 atoms in the conventional cell
Cell: a = 5.355 Å, b = 3.634 Å, c = 5.702 Å, β = 110.99 °
Yb ×1 at 0.6843 0.5000 0.4641; neighbours 3 O at 2.14–2.19 Å, 2 S at 2.70 Å
Yb ×1 at 0.4159 0.0000 0.8396; neighbours 3 O at 2.11–2.13 Å, 2 S at 2.61–2.75 Å
S ×1 at 0.9235 0.0000 0.8241; neighbours 4 Yb at 2.61–2.75 Å
O ×1 at 0.3895 0.5000 0.6363; neighbours 3 Yb at 2.13 Å
O ×1 at 0.5868 0.0000 0.2359; neighbours 3 Yb at 2.11–2.19 Å
Volume 103.6 Å³ per formula unit, formation energy -2.898 eV/atom

Zn2SO6
Space group P2_12_12_1 (No. 19), 36 atoms in the conventional cell
Cell: a = 4.511 Å, b = 6.585 Å, c = 13.333 Å
Zn ×4 at 0.7850 0.0992 0.0525; neighbours 5 O at 1.96–2.22 Å
Zn ×4 at 0.4710 0.3698 0.2376; neighbours 5 O at 2.02–2.06 Å
S ×4 at 0.9895 0.1439 0.3653; neighbours 4 O at 1.44–1.50 Å
O ×4 at 0.2705 0.6397 0.2050; neighbours 1 S at 1.50 Å, 2 Zn at 2.04–2.06 Å
O ×4 at 0.1169 0.6385 0.0328; neighbours 1 S at 1.44 Å, 1 Zn at 2.08 Å
O ×4 at 0.3250 0.0293 0.8406; neighbours 1 S at 1.45 Å, 1 Zn at 2.02 Å
O ×4 at 0.1487 0.3368 0.3455; neighbours 1 S at 1.48 Å, 2 Zn at 2.06–2.22 Å
O ×4 at 0.1991 0.1872 0.0537; neighbours 1 O at 1.48 Å, 2 Zn at 1.96–2.03 Å
O ×4 at 0.4173 0.1476 0.1344; neighbours 1 O at 1.48 Å, 2 Zn at 2.01 Å
Volume 99.0 Å³ per formula unit, formation energy -1.423 eV/atom

ZnSO4
Space group Pnma (No. 62), 24 atoms in the conventional cell
Cell: a = 8.573 Å, b = 6.651 Å, c = 4.736 Å
Zn ×4 at 0.0000 0.0000 0.0000; neighbours 6 O at 1.97–2.26 Å
S ×4 at 0.8211 0.2500 0.4741; neighbours 4 O at 1.46–1.50 Å
O ×8 at 0.1252 0.9334 0.6631; neighbours 1 S at 1.46 Å, 1 Zn at 1.97 Å
O ×4 at 0.3731 0.2500 0.7287; neighbours 1 S at 1.48 Å, 2 Zn at 2.26 Å
O ×4 at 0.1468 0.2500 0.0440; neighbours 1 S at 1.50 Å, 2 Zn at 2.10 Å
Volume 67.5 Å³ per formula unit, formation energy -1.722 eV/atom

Zn2S2O11
Space group P1 (No. 1), 30 atoms in the conventional cell
Cell: a = 7.675 Å, b = 8.157 Å, c = 8.507 Å, α = 114.49 °, β = 115.61 °, γ = 92.77 °
Zn ×1 at 0.9673 0.4673 0.0056; neighbours 5 O at 1.98–2.13 Å
Zn ×1 at 0.0925 0.4404 0.4650; neighbours 4 O at 1.93–2.02 Å
Zn ×1 at 0.7634 0.7807 0.2710; neighbours 4 O at 1.90–2.08 Å
Zn ×1 at 0.2157 0.2297 0.7297; neighbours 4 O at 1.89–2.00 Å
S ×1 at 0.5409 0.5496 0.8073; neighbours 4 O at 1.42–1.54 Å
S ×1 at 0.4322 0.4650 0.1745; neighbours 4 O at 1.44–1.60 Å
S ×1 at 0.1906 0.7858 0.4496; neighbours 3 O at 1.49–1.60 Å
S ×1 at 0.7997 0.2095 0.5331; neighbours 3 O at 1.50–1.58 Å
O ×1 at 0.2811 0.5590 0.1158; neighbours 1 S at 1.44 Å, 1 Zn at 2.13 Å
O ×1 at 0.6749 0.4305 0.8459; neighbours 1 S at 1.48 Å, 1 Zn at 1.98 Å
O ×1 at 0.6341 0.5868 0.3173; neighbours 1 S at 1.44 Å, 1 Zn at 2.08 Å
O ×1 at 0.3272 0.4150 0.6767; neighbours 1 S at 1.54 Å, 2 Zn at 2.00–2.02 Å
O ×1 at 0.5509 0.6818 0.9953; neighbours 1 S at 1.48 Å, 1 Zn at 1.95 Å
O ×1 at 0.4223 0.3050 0.0049; neighbours 1 S at 1.46 Å, 1 Zn at 1.97 Å
O ×1 at 0.9923 0.7138 0.2392; neighbours 1 S at 1.60 Å, 2 Zn at 1.96–2.09 Å
O ×1 at 0.9766 0.2876 0.7544; neighbours 1 S at 1.58 Å, 2 Zn at 1.99–2.06 Å
O ×1 at 0.7448 0.0014 0.4571; neighbours 1 S at 1.50 Å, 1 Zn at 1.90 Å
O ×1 at 0.2082 0.9899 0.5518; neighbours 1 S at 1.49 Å, 1 Zn at 1.89 Å
O ×1 at 0.9195 0.2365 0.4369; neighbours 1 S at 1.53 Å, 1 Zn at 1.94 Å
O ×1 at 0.1132 0.7023 0.5460; neighbours 1 S at 1.53 Å, 1 Zn at 1.93 Å
O ×1 at 0.0476 0.3537 0.1897; neighbours 1 O at 1.40 Å, 2 Zn at 2.00–2.03 Å
O ×1 at 0.9889 0.6831 0.8094; neighbours 1 O at 1.20 Å
O ×1 at 0.5688 0.6378 0.7037; neighbours 1 S at 1.42 Å
O ×1 at 0.3889 0.3819 0.2981; neighbours 1 O at 1.50 Å, 1 S at 1.60 Å
O ×1 at 0.3120 0.9605 0.2242; neighbours 1 O at 1.21 Å
O ×1 at 0.6626 0.0517 0.8319; neighbours 1 O at 1.21 Å
O ×1 at 0.1807 0.2508 0.1583; neighbours 2 O at 1.40–1.50 Å
O ×1 at 0.9546 0.8267 0.8131; neighbours 1 O at 1.20 Å
O ×1 at 0.3775 0.9781 0.1245; neighbours 1 O at 1.21 Å
O ×1 at 0.6709 0.0383 0.9707; neighbours 1 O at 1.21 Å
Volume 210.0 Å³ per formula unit, formation energy -1.097 eV/atom

ZnSO5
Space group C2/c (No. 15), 28 atoms in the conventional cell
Cell: a = 7.216 Å, b = 6.731 Å, c = 7.491 Å, β = 105.59 °
Zn ×4 at 0.2500 0.2500 0.5000; neighbours 4 O at 2.00 Å
S ×4 at 0.5000 0.4117 0.2500; neighbours 4 O at 1.47 Å
O ×4 at 0.0000 0.4052 0.2500
O ×8 at 0.3256 0.5366 0.1909; neighbours 1 S at 1.48 Å, 1 Zn at 2.00 Å
O ×8 at 0.4815 0.2872 0.4051; neighbours 1 S at 1.47 Å, 1 Zn at 2.00 Å
Volume 87.6 Å³ per formula unit, formation energy -1.056 eV/atom

ZnSO5
Space group P-1 (No. 2), 28 atoms in the conventional cell
Cell: a = 7.437 Å, b = 7.528 Å, c = 8.095 Å, α = 65.79 °, β = 70.32 °, γ = 82.96 °
Zn ×1 at 0.0000 0.0000 0.0000; neighbours 4 O at 1.96–2.08 Å
Zn ×1 at 0.5000 0.5000 0.5000; neighbours 4 O at 1.94–2.10 Å
Zn ×2 at 0.5080 0.0098 0.7413; neighbours 4 O at 1.94–2.04 Å
S ×2 at 0.2265 0.1807 0.5383; neighbours 3 O at 1.50–1.57 Å
S ×2 at 0.6857 0.2858 0.8467; neighbours 3 O at 1.50–1.57 Å
O ×2 at 0.2716 0.0285 0.4553; neighbours 1 S at 1.50 Å, 1 Zn at 1.95 Å
O ×2 at 0.2307 0.0669 0.7492; neighbours 1 S at 1.57 Å, 2 Zn at 2.04–2.08 Å
O ×2 at 0.4120 0.3012 0.4485; neighbours 1 S at 1.53 Å, 1 Zn at 1.94 Å
O ×2 at 0.8132 0.1078 0.8622; neighbours 1 S at 1.53 Å, 1 Zn at 1.96 Å
O ×2 at 0.5395 0.2379 0.0410; neighbours 1 S at 1.50 Å, 1 Zn at 1.94 Å
O ×2 at 0.5716 0.2689 0.7218; neighbours 1 S at 1.57 Å, 2 Zn at 1.99–2.10 Å
O ×2 at 0.9326 0.4526 0.3497; neighbours 1 O at 1.21 Å
O ×2 at 0.2015 0.5737 0.6900; neighbours 1 O at 1.21 Å
O ×2 at 0.0287 0.2840 0.0630; neighbours 1 O at 1.20 Å
O ×2 at 0.1631 0.3215 0.0952; neighbours 1 O at 1.20 Å
Volume 97.3 Å³ per formula unit, formation energy -1.041 eV/atom

Zn4SO13
Space group P-1 (No. 2), 36 atoms in the conventional cell
Cell: a = 8.744 Å, b = 8.744 Å, c = 9.766 Å, α = 70.00 °, β = 86.46 °, γ = 60.62 °
Zn ×2 at 0.6072 0.1953 0.9521; neighbours 5 O at 1.98–2.21 Å
Zn ×2 at 0.8168 0.3798 0.0060; neighbours 5 O at 1.99–2.15 Å
Zn ×2 at 0.7876 0.7829 0.1094; neighbours 4 O at 1.95–2.07 Å
Zn ×2 at 0.9743 0.0674 0.8372; neighbours 5 O at 1.93–2.24 Å
S ×2 at 0.2334 0.5242 0.7101; neighbours 4 O at 1.42–1.50 Å
O ×2 at 0.9601 0.8550 0.9872; neighbours 4 Zn at 1.99–2.24 Å
O ×2 at 0.2231 0.9974 0.8487; neighbours 3 Zn at 1.95–2.12 Å
O ×2 at 0.7730 0.2830 0.8638; neighbours 3 Zn at 1.93–2.00 Å
O ×2 at 0.5349 0.5553 0.9835; neighbours 1 O at 1.32 Å, 2 Zn at 2.15–2.21 Å
O ×2 at 0.5803 0.9759 0.9602; neighbours 1 O at 1.50 Å, 2 Zn at 1.98–2.02 Å
O ×2 at 0.9135 0.5548 0.9781; neighbours 1 O at 1.33 Å, 1 Zn at 2.02 Å
O ×2 at 0.3981 0.3482 0.7977; neighbours 1 S at 1.50 Å, 1 Zn at 1.99 Å
O ×2 at 0.9540 0.0439 0.6283; neighbours 1 O at 1.28 Å, 1 Zn at 2.15 Å
O ×2 at 0.2520 0.5963 0.5593; neighbours 1 S at 1.42 Å
O ×2 at 0.0988 0.4615 0.7316; neighbours 1 S at 1.50 Å, 1 Zn at 1.95 Å
O ×2 at 0.1837 0.6672 0.7799; neighbours 1 S at 1.49 Å, 1 Zn at 1.99 Å
O ×2 at 0.2993 0.9303 0.3214; neighbours 1 O at 1.25 Å
O ×2 at 0.1835 0.9577 0.4064; neighbours 2 O at 1.25–1.28 Å
Volume 303.2 Å³ per formula unit, formation energy -0.746 eV/atom


# Relaxed crystal structure (±3 kJ/mol per atom)

### Zn2S2O11
Space group P1 (No. 1), 30 atoms in the conventional cell
Cell: a = 6.003 Å, b = 8.218 Å, c = 9.105 Å, α = 90.90 °, β = 99.98 °, γ = 96.77 °
Zn ×1 at 0.5039 0.0061 0.0131; neighbours 6 O at 2.03–2.30 Å
Zn ×1 at 0.8872 0.5855 0.4132; neighbours 4 O at 1.91–2.05 Å
Zn ×1 at 0.5100 0.4918 0.7341; neighbours 4 O at 1.89–2.01 Å
Zn ×1 at 0.3853 0.4785 0.2953; neighbours 4 O at 1.88–2.10 Å
S ×1 at 0.7804 0.6266 0.0499; neighbours 3 O at 1.45–1.49 Å
S ×1 at 0.2106 0.3673 0.9633; neighbours 3 O at 1.45–1.49 Å
S ×1 at 0.4243 0.7529 0.4864; neighbours 3 O at 1.49–1.60 Å
S ×1 at 0.6498 0.2687 0.5116; neighbours 3 O at 1.53–1.55 Å
O ×1 at 0.3688 0.2460 0.9907; neighbours 1 S at 1.45 Å, 1 Zn at 2.22 Å
O ×1 at 0.6274 0.7516 0.0351; neighbours 1 S at 1.45 Å, 1 Zn at 2.30 Å
O ×1 at 0.2340 0.4660 0.8324; neighbours 1 S at 1.47 Å, 1 Zn at 2.01 Å
O ×1 at 0.7792 0.5334 0.1890; neighbours 1 S at 1.49 Å, 1 Zn at 2.05 Å
O ×1 at 0.7408 0.5096 0.9200; neighbours 1 S at 1.48 Å, 1 Zn at 1.98 Å
O ×1 at 0.2198 0.4792 0.0952; neighbours 1 S at 1.49 Å, 1 Zn at 1.92 Å
O ×1 at 0.4825 0.7012 0.6429; neighbours 1 S at 1.49 Å, 1 Zn at 1.93 Å
O ×1 at 0.5379 0.2951 0.3506; neighbours 1 S at 1.53 Å, 1 Zn at 1.88 Å
O ×1 at 0.4718 0.3048 0.6045; neighbours 1 S at 1.53 Å, 1 Zn at 1.89 Å
O ×1 at 0.5948 0.6866 0.3968; neighbours 1 S at 1.55 Å, 2 Zn at 2.01–2.10 Å
O ×1 at 0.8372 0.4167 0.5504; neighbours 1 S at 1.55 Å, 1 Zn at 1.91 Å
O ×1 at 0.2126 0.6252 0.4091; neighbours 1 S at 1.60 Å, 2 Zn at 1.95–2.06 Å
O ×1 at 0.1835 0.8716 0.9840; neighbours 1 O at 1.34 Å, 1 Zn at 2.07 Å
O ×1 at 0.8213 0.1260 0.0190; neighbours 1 O at 1.36 Å, 1 Zn at 2.03 Å
O ×1 at 0.9130 0.0045 0.3322; neighbours 1 O at 1.21 Å
O ×1 at 0.1083 0.9727 0.6707; neighbours 1 O at 1.21 Å
O ×1 at 0.6095 0.0217 0.8080; neighbours 1 O at 1.33 Å, 1 Zn at 2.07 Å
O ×1 at 0.3822 0.9583 0.2048; neighbours 1 O at 1.35 Å, 1 Zn at 2.03 Å
O ×1 at 0.9941 0.8406 0.6550; neighbours 1 O at 1.21 Å
O ×1 at 0.0336 0.1337 0.3418; neighbours 1 O at 1.21 Å
O ×1 at 0.8077 0.1060 0.8685; neighbours 2 O at 1.33–1.36 Å
O ×1 at 0.1887 0.8720 0.1322; neighbours 2 O at 1.34 Å
Volume 219.5 Å³ per formula unit, formation energy -1228 kJ/mol